# Crystal structure (computed, machine-learned potential, ±3 kJ/mol per atom)

PrBrCl2
Space group Pm (No. 6), 8 atoms in the conventional cell
Cell: a = 7.423 Å, b = 4.285 Å, c = 7.534 Å, β = 118.55 °
Pr ×1 at 0.3389 0.0000 0.6725; neighbours 7 Cl at 2.87–2.95 Å, 2 Br at 3.04–3.09 Å
Pr ×1 at 0.6690 0.5000 0.3383; neighbours 5 Cl at 2.89–3.01 Å, 4 Br at 3.01–3.03 Å
Br ×1 at 0.3639 0.0000 0.0869; neighbours 3 Pr at 3.03 Å
Br ×1 at 0.9214 0.0000 0.2822; neighbours 3 Pr at 3.01–3.09 Å
Cl ×1 at 0.7018 0.0000 0.6095; neighbours 3 Pr at 2.89–2.95 Å
Cl ×1 at 0.6026 0.5000 0.9120; neighbours 3 Pr at 2.88–3.01 Å
Cl ×1 at 0.0819 0.5000 0.6874; neighbours 3 Pr at 2.91–2.93 Å
Cl ×1 at 0.3205 0.5000 0.4111; neighbours 3 Pr at 2.87–2.89 Å
Volume 105.2 Å³ per formula unit, formation energy -975 kJ/mol